# Relaxed crystal structures (calculated, from a machine-learned potential, ±0.07 eV per atom)

MgAuSn
Space group F-43m (No. 216), 12 atoms in the conventional cell
Cell: a = 6.373 Å
Mg ×4 at 0.5000 0.0000 0.5000; neighbours 4 Au at 2.76 Å, 6 Sn at 3.19 Å
Sn ×4 at 0.0000 0.5000 0.0000; neighbours 4 Au at 2.76 Å, 6 Mg at 3.19 Å
Au ×4 at 0.7500 0.2500 0.7500; neighbours 4 Sn at 2.76 Å, 4 Mg at 2.76 Å
Volume 64.7 Å³ per formula unit, formation energy -1.33 eV per formula unit
Same arrangement of atoms: TiRhSn, HfPtSn, CoTlBi, CrCoTe

---

MgTbAu2
Space group Fm-3m (No. 225), 16 atoms in the conventional cell
Cell: a = 6.864 Å
Tb ×4 at 0.5000 0.5000 0.5000; neighbours 8 Au at 2.97 Å, 6 Mg at 3.43 Å
Mg ×4 at 0.0000 0.0000 0.0000; neighbours 8 Au at 2.97 Å, 6 Tb at 3.43 Å
Au ×8 at 0.7500 0.2500 0.7500; neighbours 4 Mg at 2.97 Å, 4 Tb at 2.97 Å
Volume 80.9 Å³ per formula unit, formation energy -2.84 eV per formula unit
Same arrangement of atoms: PrSmIn2, PmDyAl2, DyYCd2, HoLuHg2

---

MgThAu2
Space group Fm-3m (No. 225), 16 atoms in the conventional cell
Cell: a = 7.042 Å
Th ×4 at 0.5000 0.0000 0.0000; neighbours 8 Au at 3.05 Å, 6 Mg at 3.52 Å, 12 Th at 4.98 Å
Mg ×4 at 0.0000 0.0000 0.0000; neighbours 8 Au at 3.05 Å, 6 Th at 3.52 Å
Au ×8 at 0.2500 0.2500 0.7500; neighbours 4 Mg at 3.05 Å, 4 Th at 3.05 Å
Volume 87.3 Å³ per formula unit, formation energy -2.48 eV per formula unit
Same arrangement of atoms: Li2YAl, Li2NdGa